Crystal structures (computed, machine-learned potential, ±1.2 kcal/mol per atom)

### CaIrN2
Space group P2_1/c (No. 14), 64 atoms in the conventional cell
Cell: a = 5.066 Å, b = 10.049 Å, c = 16.925 Å, β = 91.71 °
Ca ×4 at 0.2548 0.0143 0.9373; neighbours 6 N at 2.38–2.64 Å
Ca ×4 at 0.7682 0.4770 0.0561; neighbours 6 N at 2.35–2.69 Å
Ca ×4 at 0.2224 0.7661 0.8141; neighbours 6 N at 2.41–2.71 Å
Ca ×4 at 0.7380 0.7282 0.1869; neighbours 6 N at 2.42–2.70 Å
Ir ×4 at 0.3298 0.9948 0.6965; neighbours 4 N at 1.92–1.99 Å
Ir ×4 at 0.7884 0.5081 0.3083; neighbours 4 N at 2.00–2.02 Å
Ir ×4 at 0.1823 0.7157 0.5751; neighbours 4 N at 1.93–2.09 Å
Ir ×4 at 0.6737 0.7663 0.4354; neighbours 4 N at 1.92–2.02 Å
N ×4 at 0.2893 0.5261 0.8064; neighbours 2 Ir at 1.96–2.00 Å, 3 Ca at 2.35–2.56 Å
N ×4 at 0.8294 0.9675 0.2043; neighbours 2 Ir at 1.92–2.00 Å, 3 Ca at 2.43–2.71 Å
N ×4 at 0.3121 0.7671 0.9593; neighbours 2 Ir at 1.92–2.09 Å, 3 Ca at 2.49–2.53 Å
N ×4 at 0.8260 0.7319 0.0472; neighbours 2 Ir at 1.93–2.02 Å, 3 Ca at 2.42–2.60 Å
N ×4 at 0.2661 0.5268 0.5756; neighbours 2 Ir at 1.95–2.02 Å, 3 Ca at 2.38–2.64 Å
N ×4 at 0.7500 0.9540 0.4155; neighbours 2 Ir at 1.96–1.99 Å, 3 Ca at 2.48–2.69 Å
N ×4 at 0.2640 0.8039 0.6744; neighbours 2 Ir at 1.93–1.98 Å, 3 Ca at 2.41–2.70 Å
N ×4 at 0.7451 0.7033 0.3303; neighbours 2 Ir at 1.93–2.01 Å, 3 Ca at 2.44–2.67 Å
Volume 53.8 Å³ per formula unit, formation energy 6 kcal/mol

---

### Ca3Ir2N4
Space group Pnna (No. 52), 36 atoms in the conventional cell
Cell: a = 5.976 Å, b = 9.264 Å, c = 9.450 Å
Ca ×8 at 0.1344 0.6638 0.4340; neighbours 5 N at 2.33–2.83 Å
Ca ×4 at 0.2500 0.0000 0.3855; neighbours 6 N at 2.50–2.66 Å
Ir ×4 at 0.2500 0.0000 0.7075; neighbours 4 N at 1.89–2.09 Å, 2 Ir at 2.61 Å
Ir ×4 at 0.0601 0.7500 0.7500; neighbours 2 N at 1.96 Å, 2 Ir at 2.61 Å
N ×8 at 0.3943 0.8598 0.5937; neighbours 1 Ir at 1.89 Å, 4 Ca at 2.33–2.83 Å
N ×8 at 0.9921 0.9340 0.8420; neighbours 2 Ir at 1.96–2.09 Å, 4 Ca at 2.42–2.66 Å
Volume 130.8 Å³ per formula unit, formation energy −41 kcal/mol

---

### Ca3Ir3N5
Space group P-1 (No. 2), 22 atoms in the conventional cell
Cell: a = 6.617 Å, b = 6.622 Å, c = 8.117 Å, α = 71.90 °, β = 74.36 °, γ = 76.91 °
Ca ×2 at 0.3565 0.9283 0.3939; neighbours 5 N at 2.31–3.06 Å
Ca ×2 at 0.8328 0.6464 0.1435; neighbours 6 N at 2.43–2.92 Å
Ca ×2 at 0.6475 0.5689 0.7857; neighbours 6 N at 2.29–3.19 Å
Ir ×2 at 0.3524 0.8916 0.0315; neighbours 4 N at 1.99–2.15 Å, 1 Ir at 2.53 Å
Ir ×2 at 0.9966 0.7126 0.4578; neighbours 3 N at 1.84–2.01 Å
Ir ×2 at 0.8371 0.1042 0.2348; neighbours 4 N at 1.92–2.12 Å
N ×2 at 0.0601 0.8512 0.1959; neighbours 3 Ir at 2.01–2.05 Å, 3 Ca at 2.43–3.06 Å
N ×2 at 0.7105 0.8258 0.4053; neighbours 2 Ir at 1.98–2.12 Å, 4 Ca at 2.31–2.99 Å
N ×2 at 0.6510 0.8487 0.8929; neighbours 2 Ir at 1.99 Å, 3 Ca at 2.29–2.51 Å
N ×2 at 0.8917 0.2915 0.3560; neighbours 2 Ir at 1.84–1.95 Å, 3 Ca at 2.47–3.19 Å
N ×2 at 0.7303 0.3452 0.0591; neighbours 2 Ir at 1.92–2.15 Å, 4 Ca at 2.38–2.92 Å
Volume 160.8 Å³ per formula unit, formation energy −14 kcal/mol

---

### Ca4IrN4
Space group P-1 (No. 2), 18 atoms in the conventional cell
Cell: a = 5.960 Å, b = 6.131 Å, c = 8.312 Å, α = 89.15 °, β = 72.62 °, γ = 70.28 °
Ca ×2 at 0.7399 0.7851 0.8481; neighbours 5 N at 2.35–2.71 Å
Ca ×2 at 0.2032 0.7211 0.0128; neighbours 5 N at 2.38–3.11 Å
Ca ×2 at 0.0491 0.7344 0.4291; neighbours 5 N at 2.35–2.69 Å
Ca ×2 at 0.5750 0.2099 0.3802; neighbours 6 N at 2.42–3.09 Å
Ir ×2 at 0.6169 0.7070 0.2398; neighbours 4 N at 1.89–2.09 Å
N ×2 at 0.2951 0.9815 0.3765; neighbours 1 Ir at 2.09 Å, 5 Ca at 2.35–2.52 Å
N ×2 at 0.7404 0.9462 0.1186; neighbours 1 Ir at 1.99 Å, 5 Ca at 2.38–2.71 Å
N ×2 at 0.4083 0.5081 0.2111; neighbours 1 Ir at 2.07 Å, 5 Ca at 2.35–2.47 Å
N ×2 at 0.1585 0.5356 0.6822; neighbours 1 Ir at 1.89 Å, 6 Ca at 2.43–3.11 Å
Volume 135.8 Å³ per formula unit, formation energy −109 kcal/mol

---

### Ca4IrN4
Space group Pnma (No. 62), 36 atoms in the conventional cell
Cell: a = 11.203 Å, b = 3.374 Å, c = 15.829 Å
Ca ×4 at 0.5898 0.2500 0.1562; neighbours 5 N at 2.22–2.46 Å
Ca ×4 at 0.3389 0.2500 0.0308; neighbours 6 N at 2.28–2.59 Å
Ca ×4 at 0.9485 0.2500 0.9003; neighbours 4 N at 2.50–2.63 Å
Ca ×4 at 0.6938 0.2500 0.7599; neighbours 5 N at 2.24–2.57 Å
Ir ×4 at 0.8284 0.2500 0.0900; neighbours 2 Ir at 3.37 Å
N ×4 at 0.2063 0.2500 0.1402; neighbours 1 N at 1.30 Å, 5 Ca at 2.28–2.57 Å
N ×4 at 0.5661 0.2500 0.8685; neighbours 1 N at 1.28 Å, 5 Ca at 2.24–2.55 Å
N ×4 at 0.4945 0.2500 0.9316; neighbours 1 N at 1.28 Å, 5 Ca at 2.35–2.59 Å
N ×4 at 0.1436 0.2500 0.2089; neighbours 1 N at 1.30 Å, 5 Ca at 2.22–2.63 Å
Volume 149.6 Å³ per formula unit, formation energy −51 kcal/mol

---

### Ca3Ir2N4
Space group Cc (No. 9), 36 atoms in the conventional cell
Cell: a = 10.762 Å, b = 9.055 Å, c = 5.247 Å, β = 91.44 °
Ca ×4 at 0.8887 0.8535 0.9498; neighbours 6 N at 2.44–2.66 Å
Ca ×4 at 0.1193 0.8341 0.5448; neighbours 5 N at 2.35–2.77 Å
Ca ×4 at 0.9912 0.5914 0.2596; neighbours 6 N at 2.32–2.81 Å
Ir ×4 at 0.2290 0.3782 0.4304; neighbours 4 N at 1.91–2.06 Å
Ir ×4 at 0.7584 0.3995 0.0867; neighbours 3 N at 1.94–2.04 Å
N ×4 at 0.9057 0.8616 0.4511; neighbours 1 Ir at 1.91 Å, 5 Ca at 2.35–2.81 Å
N ×4 at 0.1069 0.7879 0.0220; neighbours 2 Ir at 1.94–2.06 Å, 4 Ca at 2.44–2.77 Å
N ×4 at 0.1596 0.4312 0.0717; neighbours 2 Ir at 2.03–2.06 Å, 4 Ca at 2.42–2.66 Å
N ×4 at 0.8413 0.4195 0.4336; neighbours 2 Ir at 2.02–2.04 Å, 4 Ca at 2.32–2.59 Å
Volume 127.8 Å³ per formula unit, formation energy −46 kcal/mol

---

### NaCa3IrO6
Space group R-3c (No. 167), 66 atoms in the conventional cell
Cell: a = 9.223 Å, c = 11.102 Å
Na ×6 at 0.6667 0.3333 0.0833; neighbours 6 O at 2.33 Å
Ca ×18 at 0.3548 0.0000 0.2500; neighbours 8 O at 2.37–2.76 Å
Ir ×6 at 0.6667 0.3333 0.3333; neighbours 6 O at 1.97 Å
O ×36 at 0.4764 0.3008 0.2333; neighbours 1 Ir at 1.97 Å, 1 Na at 2.33 Å, 4 Ca at 2.37–2.76 Å
Volume 136.3 Å³ per formula unit, formation energy −597 kcal/mol

---

### Ca15NiIr4O24
Space group P2 (No. 3), 44 atoms in the conventional cell
Cell: a = 6.496 Å, b = 9.284 Å, c = 9.128 Å, β = 91.22 °
Ca ×2 at 0.6363 0.6812 0.1813; neighbours 8 O at 2.37–2.72 Å
Ca ×2 at 0.6440 0.1783 0.6782; neighbours 8 O at 2.32–2.79 Å
Ca ×1 at 0.0000 0.1358 0.0000; neighbours 8 O at 2.36–2.71 Å
Ca ×1 at 0.0000 0.6459 0.5000; neighbours 8 O at 2.33–2.76 Å
Ca ×2 at 0.1385 0.8196 0.1863; neighbours 8 O at 2.38–2.73 Å
Ca ×2 at 0.1339 0.3165 0.6779; neighbours 8 O at 2.37–2.72 Å
Ca ×1 at 0.5000 0.8662 0.5000; neighbours 8 O at 2.39–2.71 Å
Ca ×1 at 0.5000 0.3591 0.0000; neighbours 8 O at 2.38–2.72 Å
Ca ×1 at 0.0000 0.4985 0.0000; neighbours 6 O at 2.31–2.33 Å
Ca ×1 at 0.5000 0.9986 0.0000; neighbours 6 O at 2.30–2.32 Å
Ca ×1 at 0.5000 0.5013 0.5000; neighbours 6 O at 2.29–2.32 Å
Ni ×1 at 0.0000 0.0003 0.5000; neighbours 6 O at 2.15–2.19 Å
Ir ×2 at 0.7526 0.0005 0.2531; neighbours 6 O at 1.99–2.04 Å
Ir ×2 at 0.7497 0.4996 0.7498; neighbours 6 O at 2.00–2.04 Å
O ×2 at 0.7115 0.1102 0.4397; neighbours 1 Ir at 2.01 Å, 1 Ni at 2.19 Å, 4 Ca at 2.32–2.71 Å
O ×2 at 0.6935 0.6094 0.9342; neighbours 1 Ir at 2.01 Å, 5 Ca at 2.31–2.72 Å
O ×2 at 0.0477 0.0567 0.2749; neighbours 1 Ir at 1.99 Å, 1 Ni at 2.15 Å, 4 Ca at 2.33–2.72 Å
O ×2 at 0.0451 0.5693 0.7581; neighbours 1 Ir at 2.03 Å, 5 Ca at 2.33–2.67 Å
O ×2 at 0.8294 0.8363 0.3833; neighbours 1 Ir at 1.99 Å, 1 Ni at 2.15 Å, 4 Ca at 2.33–2.73 Å
O ×2 at 0.8282 0.3203 0.8679; neighbours 1 Ir at 2.04 Å, 5 Ca at 2.32–2.66 Å
O ×2 at 0.1940 0.8869 0.9330; neighbours 1 Ir at 2.04 Å, 5 Ca at 2.31–2.71 Å
O ×2 at 0.1949 0.3903 0.4342; neighbours 1 Ir at 2.00 Å, 5 Ca at 2.30–2.76 Å
O ×2 at 0.3288 0.6766 0.3688; neighbours 1 Ir at 2.03 Å, 5 Ca at 2.29–2.66 Å
O ×2 at 0.3177 0.1737 0.8713; neighbours 1 Ir at 2.02 Å, 5 Ca at 2.32–2.79 Å
O ×2 at 0.5456 0.4333 0.2587; neighbours 1 Ir at 2.01 Å, 5 Ca at 2.32–2.74 Å
O ×2 at 0.5444 0.9383 0.7585; neighbours 1 Ir at 2.01 Å, 5 Ca at 2.30–2.72 Å
Volume 550.4 Å³ per formula unit, formation energy −2560 kcal/mol